Crystal structures (calculated, from a machine-learned potential, ±3 kJ/mol per atom)

### Li3CrV4O8
Space group C2/m (No. 12), 32 atoms in the conventional cell
Cell: a = 10.161 Å, b = 5.843 Å, c = 5.903 Å, β = 125.36 °
Li ×4 at 0.2500 0.7500 0.5000; neighbours 6 O at 2.09–2.12 Å
Li ×2 at 0.0000 0.0000 0.5000; neighbours 6 O at 2.14 Å
V ×2 at 0.0000 0.5000 0.5000; neighbours 6 O at 2.07 Å
V ×2 at 0.5000 0.5000 0.0000; neighbours 6 O at 2.07 Å
V ×4 at 0.7500 0.7500 0.0000; neighbours 6 O at 2.03–2.05 Å
Cr ×2 at 0.0000 0.5000 0.0000; neighbours 6 O at 2.00 Å
O ×4 at 0.2588 0.0000 0.7699; neighbours 1 Cr at 2.00 Å, 2 V at 2.03 Å, 3 Li at 2.12–2.15 Å
O ×8 at 0.0026 0.7421 0.7607; neighbours 1 Cr at 2.01 Å, 3 V at 2.05–2.08 Å, 2 Li at 2.09–2.14 Å
O ×4 at 0.2500 0.5000 0.7586; neighbours 4 V at 2.04–2.07 Å, 2 Li at 2.11 Å
Volume 142.9 Å³ per formula unit, formation energy -3702 kJ/mol

### Li4Cr3V3W2O16
Space group P1 (No. 1), 28 atoms in the conventional cell
Cell: a = 5.812 Å, b = 5.837 Å, c = 9.514 Å, α = 89.73 °, β = 89.81 °, γ = 60.33 °
Li ×1 at 0.6694 0.6664 0.0966; neighbours 4 O at 1.93–1.97 Å
Li ×1 at 0.9995 0.0023 0.0077; neighbours 4 O at 1.76–1.98 Å
Li ×1 at 0.9974 0.0000 0.5085; neighbours 4 O at 1.75–1.98 Å
Li ×1 at 0.3354 0.3320 0.5990; neighbours 4 O at 1.94–1.96 Å
V ×1 at 0.3400 0.8360 0.7854; neighbours 6 O at 1.94–2.08 Å
V ×1 at 0.1740 0.1647 0.2860; neighbours 6 O at 1.94–2.07 Å, 1 V at 2.86 Å
V ×1 at 0.1722 0.6563 0.2849; neighbours 6 O at 1.94–2.12 Å, 1 V at 2.86 Å
Cr ×1 at 0.8326 0.3419 0.7858; neighbours 6 O at 1.94–2.07 Å
Cr ×1 at 0.8323 0.8280 0.7860; neighbours 6 O at 1.93–2.08 Å
Cr ×1 at 0.6588 0.1728 0.2856; neighbours 6 O at 1.94–2.08 Å
W ×1 at 0.6679 0.6645 0.5127; neighbours 6 O at 1.90–2.06 Å
W ×1 at 0.3364 0.3344 0.0111; neighbours 6 O at 1.92–2.05 Å
O ×1 at 0.8322 0.3318 0.4040; neighbours 1 Li at 1.95 Å, 1 W at 1.98 Å, 1 Cr at 2.02 Å, 1 V at 2.06 Å
O ×1 at 0.9654 0.5204 0.6600; neighbours 1 Li at 1.96 Å, 2 Cr at 1.97 Å, 1 W at 2.06 Å
O ×1 at 0.6644 0.6663 0.8940; neighbours 1 Li at 1.93 Å, 1 V at 1.94 Å, 2 Cr at 1.94 Å
O ×1 at 0.9990 0.0032 0.6926; neighbours 1 Li at 1.75 Å, 2 Cr at 1.93 Å, 1 V at 1.94 Å
O ×1 at 0.9994 0.9973 0.1922; neighbours 1 Li at 1.76 Å, 1 Cr at 1.94 Å, 2 V at 1.94 Å
O ×1 at 0.8229 0.8311 0.4078; neighbours 1 W at 1.90 Å, 1 Li at 1.98 Å, 1 Cr at 2.08 Å, 1 V at 2.12 Å
O ×1 at 0.5268 0.5160 0.6530; neighbours 1 Li at 1.96 Å, 1 W at 1.97 Å, 1 Cr at 2.00 Å, 1 V at 2.06 Å
O ×1 at 0.5197 0.9631 0.6576; neighbours 1 Li at 1.95 Å, 1 V at 1.97 Å, 1 Cr at 2.00 Å, 1 W at 2.05 Å
O ×1 at 0.6586 0.1705 0.9047; neighbours 1 W at 1.92 Å, 1 Li at 1.98 Å, 2 Cr at 2.07 Å
O ×1 at 0.3338 0.8237 0.4066; neighbours 1 Li at 1.96 Å, 1 W at 1.97 Å, 2 V at 2.03–2.07 Å
O ×1 at 0.4813 0.0369 0.1573; neighbours 1 Li at 1.97 Å, 1 V at 1.98 Å, 1 Cr at 2.00 Å, 1 W at 2.05 Å
O ×1 at 0.4912 0.4742 0.1556; neighbours 1 Li at 1.95 Å, 1 Cr at 1.97 Å, 1 W at 2.03 Å, 1 V at 2.03 Å
O ×1 at 0.3313 0.3334 0.3951; neighbours 1 Li at 1.94 Å, 2 V at 1.94 Å, 1 Cr at 1.95 Å
O ×1 at 0.1597 0.1772 0.9057; neighbours 1 Li at 1.94 Å, 1 W at 1.96 Å, 1 Cr at 2.01 Å, 1 V at 2.08 Å
O ×1 at 0.0431 0.4822 0.1519; neighbours 1 Li at 1.96 Å, 2 V at 1.99–2.06 Å, 1 W at 2.00 Å
O ×1 at 0.1650 0.6685 0.9048; neighbours 1 Li at 1.96 Å, 1 W at 1.97 Å, 1 Cr at 2.03 Å, 1 V at 2.06 Å
Volume 280.4 Å³ per formula unit, formation energy -6359 kJ/mol

### Li7Cr3W2O16
Space group Cm (No. 8), 56 atoms in the conventional cell
Cell: a = 10.002 Å, b = 5.770 Å, c = 9.546 Å, β = 90.86 °
Li ×4 at 0.9111 0.2501 0.7897; neighbours 6 O at 1.96–2.14 Å
Li ×2 at 0.8329 0.5000 0.0973; neighbours 4 O at 1.95–2.03 Å
Li ×2 at 0.9957 0.0000 0.0079; neighbours 4 O at 1.86–1.93 Å
Li ×2 at 0.5119 0.5000 0.5119; neighbours 4 O at 1.85–1.99 Å
Li ×2 at 0.8365 0.0000 0.2935; neighbours 6 O at 1.92–2.11 Å
Li ×2 at 0.6680 0.0000 0.5933; neighbours 4 O at 1.91–1.95 Å
Cr ×2 at 0.6787 0.5000 0.7585; neighbours 6 O at 1.69–2.36 Å
Cr ×4 at 0.6003 0.7515 0.2778; neighbours 6 O at 1.76–2.23 Å
W ×2 at 0.8589 0.5000 0.5119; neighbours 6 O at 1.78–2.11 Å
W ×2 at 0.6605 0.0000 0.0008; neighbours 6 O at 1.78–2.13 Å
O ×4 at 0.9209 0.2549 0.4129; neighbours 1 W at 1.82 Å, 2 Li at 1.96–2.04 Å, 1 Cr at 2.23 Å
O ×2 at 0.9828 0.5000 0.6481; neighbours 1 W at 1.78 Å, 3 Li at 1.93–2.11 Å
O ×2 at 0.7958 0.5000 0.8874; neighbours 1 Cr at 1.69 Å, 3 Li at 2.03–2.08 Å
O ×2 at 0.5161 0.5000 0.7063; neighbours 1 Cr at 1.69 Å, 3 Li at 1.85–1.96 Å
O ×2 at 0.5069 0.5000 0.2027; neighbours 2 Li at 1.86–1.92 Å, 2 Cr at 1.86 Å
O ×4 at 0.7500 0.2867 0.6442; neighbours 1 Cr at 1.80 Å, 2 Li at 1.91–2.12 Å, 1 W at 2.08 Å
O ×2 at 0.8216 0.0000 0.9245; neighbours 1 W at 1.78 Å, 3 Li at 1.90–2.14 Å
O ×2 at 0.6765 0.5000 0.3975; neighbours 1 Li at 1.99 Å, 2 Cr at 1.99 Å, 1 W at 2.11 Å
O ×4 at 0.7323 0.7702 0.1589; neighbours 1 Cr at 1.76 Å, 2 Li at 1.95–2.11 Å, 1 W at 2.13 Å
O ×2 at 0.6510 0.0000 0.3900; neighbours 2 Cr at 1.86 Å, 2 Li at 1.95–2.08 Å
O ×4 at 0.5788 0.7602 0.9165; neighbours 1 W at 1.79 Å, 2 Li at 1.93–2.05 Å, 1 Cr at 2.36 Å
O ×2 at 0.5199 0.0000 0.1607; neighbours 1 Li at 1.96 Å, 2 Cr at 1.98 Å, 1 W at 2.09 Å
Volume 275.4 Å³ per formula unit, formation energy -6011 kJ/mol